Crystal structures (calculated, ±0.03 eV per atom)

NaVP2O7
Space group P2_1/c (No. 14), 44 atoms in the conventional cell
Cell: a = 7.311 Å, b = 7.868 Å, c = 9.558 Å, β = 112.11 °
Na ×4 at 0.2128 0.4768 0.7081; neighbours 7 O at 2.38–2.95 Å
V ×4 at 0.2396 0.0077 0.7511; neighbours 6 O at 1.96–2.07 Å
P ×4 at 0.5743 0.7550 0.9572; neighbours 4 O at 1.49–1.60 Å
P ×4 at 0.1731 0.7120 0.9559; neighbours 4 O at 1.51–1.61 Å
O ×4 at 0.6867 0.6356 0.8988; neighbours 1 P at 1.49 Å, 1 V at 1.98 Å
O ×4 at 0.1334 0.8941 0.9007; neighbours 1 P at 1.52 Å, 1 V at 2.07 Å, 2 Na at 2.44–2.95 Å
O ×4 at 0.0327 0.5856 0.8507; neighbours 1 P at 1.51 Å, 1 V at 1.96 Å, 1 Na at 2.38 Å
O ×4 at 0.3759 0.6552 0.9405; neighbours 2 P at 1.60 Å, 1 Na at 2.52 Å
O ×4 at 0.5134 0.9168 0.8639; neighbours 1 P at 1.52 Å, 1 V at 2.01 Å, 1 Na at 2.40 Å
O ×4 at 0.1949 0.7993 0.6197; neighbours 1 P at 1.51 Å, 1 V at 2.02 Å, 1 Na at 2.66 Å
O ×4 at 0.3158 0.2138 0.8753; neighbours 1 P at 1.52 Å, 1 V at 1.96 Å, 1 Na at 2.55 Å
Volume 127.3 Å³ per formula unit, formation energy -28.73 eV per formula unit

Na5V4P6O24
Space group Pc (No. 7), 78 atoms in the conventional cell
Cell: a = 8.595 Å, b = 8.862 Å, c = 14.617 Å, β = 124.31 °
Na ×2 at 0.6287 0.4728 0.7757; neighbours 6 O at 2.14–2.69 Å
Na ×2 at 0.9150 0.5631 0.1434; neighbours 6 O at 2.26–2.95 Å
Na ×2 at 0.0788 0.0669 0.3545; neighbours 7 O at 2.27–3.03 Å
Na ×2 at 0.3987 0.9493 0.6684; neighbours 7 O at 2.19–3.02 Å
Na ×2 at 0.4224 0.2405 0.8420; neighbours 9 O at 2.27–2.83 Å
V ×2 at 0.6422 0.7877 0.8948; neighbours 6 O at 1.91–2.17 Å
V ×2 at 0.1340 0.7058 0.3942; neighbours 6 O at 1.78–1.99 Å
V ×2 at 0.8550 0.2121 0.1117; neighbours 6 O at 1.93–2.05 Å
V ×2 at 0.3549 0.2813 0.6046; neighbours 6 O at 1.91–2.13 Å
P ×2 at 0.4761 0.9932 0.4997; neighbours 4 O at 1.51–1.54 Å
P ×2 at 0.7561 0.1241 0.8546; neighbours 4 O at 1.52–1.54 Å
P ×2 at 0.0409 0.8699 0.1538; neighbours 4 O at 1.51–1.57 Å
P ×2 at 0.9590 0.3689 0.3547; neighbours 4 O at 1.50–1.56 Å
P ×2 at 0.2467 0.6228 0.6498; neighbours 4 O at 1.51–1.59 Å
P ×2 at 0.5150 0.5036 0.9964; neighbours 4 O at 1.52–1.54 Å
O ×2 at 0.3277 0.5740 0.4113; neighbours 1 P at 1.53 Å, 1 V at 1.93 Å, 1 Na at 2.31 Å
O ×2 at 0.5159 0.4264 0.5929; neighbours 1 P at 1.54 Å, 1 V at 1.97 Å, 1 Na at 2.31 Å
O ×2 at 0.8101 0.6513 0.8799; neighbours 1 P at 1.53 Å, 1 V at 1.99 Å, 1 Na at 2.14 Å
O ×2 at 0.0705 0.3509 0.1471; neighbours 1 P at 1.51 Å, 1 V at 2.03 Å, 1 Na at 2.29 Å
O ×2 at 0.4190 0.1113 0.5515; neighbours 1 P at 1.53 Å, 1 V at 1.91 Å, 2 Na at 2.31–2.74 Å
O ×2 at 0.7934 0.1684 0.9656; neighbours 1 P at 1.52 Å, 1 V at 1.93 Å, 1 Na at 2.71 Å
O ×2 at 0.7043 0.9565 0.8293; neighbours 1 P at 1.53 Å, 1 V at 2.00 Å, 2 Na at 2.34–3.03 Å
O ×2 at 0.0885 0.7610 0.2511; neighbours 1 P at 1.57 Å, 1 V at 1.96 Å, 2 Na at 2.26–2.39 Å
O ×2 at 0.3136 0.8775 0.4476; neighbours 1 P at 1.54 Å, 1 V at 1.99 Å, 3 Na at 2.38–2.95 Å
O ×2 at 0.0363 0.0327 0.1848; neighbours 1 P at 1.52 Å, 1 V at 2.05 Å, 1 Na at 2.31 Å
O ×2 at 0.8578 0.8128 0.0538; neighbours 1 P at 1.51 Å, 1 V at 2.01 Å, 1 Na at 2.48 Å
O ×2 at 0.5904 0.2217 0.7658; neighbours 1 P at 1.54 Å, 1 V at 2.13 Å, 3 Na at 2.24–2.82 Å
O ×2 at 0.4152 0.7203 0.7289; neighbours 1 P at 1.51 Å, 1 V at 2.17 Å, 2 Na at 2.19–2.69 Å
O ×2 at 0.1492 0.3191 0.4516; neighbours 1 P at 1.50 Å, 1 V at 1.94 Å, 1 Na at 2.53 Å
O ×2 at 0.9527 0.5385 0.3244; neighbours 1 P at 1.56 Å, 1 V at 1.97 Å, 2 Na at 2.46–2.49 Å
O ×2 at 0.6755 0.3909 0.0418; neighbours 1 P at 1.52 Å, 1 V at 2.04 Å, 2 Na at 2.31–2.81 Å
O ×2 at 0.9089 0.2724 0.2556; neighbours 1 P at 1.52 Å, 1 V at 1.96 Å, 1 Na at 2.27 Å
O ×2 at 0.2995 0.4548 0.6710; neighbours 1 P at 1.54 Å, 1 V at 2.01 Å, 2 Na at 2.34–2.83 Å
O ×2 at 0.1920 0.6652 0.5295; neighbours 1 P at 1.59 Å, 1 V at 1.78 Å
O ×2 at 0.5475 0.6250 0.9355; neighbours 1 P at 1.52 Å, 1 V at 1.91 Å, 1 Na at 2.95 Å
O ×2 at 0.9356 0.8504 0.3577; neighbours 1 P at 1.53 Å, 1 V at 1.95 Å, 1 Na at 2.29 Å
O ×2 at 0.2076 0.1477 0.6417; neighbours 1 P at 1.55 Å, 1 V at 2.02 Å, 2 Na at 2.29–2.56 Å
O ×2 at 0.4831 0.9418 0.9053; neighbours 1 P at 1.53 Å, 1 V at 2.00 Å, 1 Na at 2.75 Å
O ×2 at 0.6569 0.0804 0.0904; neighbours 1 P at 1.51 Å, 1 V at 1.94 Å, 1 Na at 3.02 Å
Volume 459.8 Å³ per formula unit, formation energy -99.56 eV per formula unit